Relaxed crystal structures (calculated, ±0.05 eV per atom)

### Sc3Ni4Si4
Space group Immm (No. 71), 22 atoms in the conventional cell
Cell: a = 3.830 Å, b = 6.458 Å, c = 12.612 Å
Sc ×2 at 0.5000 0.0000 0.5000
Sc ×4 at 0.0000 0.0000 0.8744
Si ×4 at 0.0000 0.5000 0.7798
Si ×4 at 0.5000 0.8113 0.0000
Ni ×8 at 0.0000 0.8038 0.6764
Volume 156.0 Å³ per formula unit, formation energy -9.44 eV per formula unit

### ThN3F7
Space group P2_1/c (No. 14), 44 atoms in the conventional cell
Cell: a = 5.942 Å, b = 8.798 Å, c = 13.493 Å, β = 91.32 °
Th ×4 at 0.7515 0.5886 0.0812
N ×4 at 0.7964 0.1336 0.1458
N ×4 at 0.9987 0.5848 0.3895
N ×4 at 0.3848 0.9275 0.8740
F ×4 at 0.8494 0.8176 0.8559
F ×4 at 0.7976 0.2407 0.7014
F ×4 at 0.7622 0.6628 0.5694
F ×4 at 1.0000 0.5349 0.1970
F ×4 at 0.5314 0.8761 0.7043
F ×4 at 0.0778 0.6342 0.9863
F ×4 at 0.5188 0.8878 0.4393
Volume 176.3 Å³ per formula unit, formation energy -16.90 eV per formula unit

### Mg14GaHfO16
Space group Pm (No. 6), 32 atoms in the conventional cell
Cell: a = 4.318 Å, b = 8.541 Å, c = 8.540 Å, β = 90.11 °
Hf ×1 at 0.9954 0.0000 1.0000
Mg ×1 at 0.9958 0.5000 0.5002
Mg ×1 at 0.9946 0.0000 0.5001
Mg ×2 at 0.5009 0.7329 0.9998
Mg ×2 at 0.4941 0.7484 0.5000
Mg ×1 at 0.5002 0.5000 0.2514
Mg ×1 at 0.4941 0.0000 0.2555
Mg ×1 at 0.5023 0.5000 0.7485
Mg ×1 at 0.4952 0.0000 0.7444
Mg ×2 at 0.9942 0.7434 0.2582
Mg ×2 at 0.9953 0.7433 0.7420
Ga ×1 at 0.0488 0.5000 0.0013
O ×1 at 0.9875 0.5000 0.2720
O ×1 at 0.9939 0.0000 0.2590
O ×1 at 0.9917 0.5000 0.7286
O ×1 at 0.9962 0.0000 0.7411
O ×2 at 0.4929 0.7503 0.2491
O ×2 at 0.4937 0.7504 0.7508
O ×1 at 0.6276 0.5000 0.9982
O ×1 at 0.4925 0.0000 0.0000
O ×1 at 0.4926 0.5000 0.5001
O ×1 at 0.4947 0.0000 0.4999
O ×2 at 0.9846 0.7643 0.9999
O ×2 at 0.9942 0.7540 0.5000
Volume 314.9 Å³ per formula unit, formation energy -91.35 eV per formula unit

### CuTbW2O8
Space group P-1 (No. 2), 72 atoms in the conventional cell
Cell: a = 6.704 Å, b = 9.801 Å, c = 15.314 Å, α = 72.78 °, β = 88.32 °, γ = 71.94 °
Tb ×2 at 0.8100 0.2225 0.9848
Tb ×2 at 0.9690 0.3951 0.3244
Tb ×2 at 0.6467 0.0482 0.6570
Cu ×1 at 0.5000 0.5000 0.5000
Cu ×1 at 0.0000 0.0000 0.5000
Cu ×2 at 0.8313 0.8338 0.1649
Cu ×2 at 0.6811 0.6616 0.8311
W ×2 at 0.6512 0.4063 0.7166
W ×2 at 0.8077 0.5788 0.0555
W ×2 at 0.8344 0.1086 0.2544
W ×2 at 0.4958 0.2319 0.3923
W ×2 at 0.6667 0.9389 0.9293
W ×2 at 0.9729 0.7518 0.3974
O ×2 at 0.4066 0.9205 0.9936
O ×2 at 0.0420 0.6020 0.3355
O ×2 at 0.8780 0.4335 0.9916
O ×2 at 0.2845 0.7358 0.3495
O ×2 at 0.5669 0.0957 0.3137
O ×2 at 0.2759 0.2536 0.0798
O ×2 at 0.6249 0.1162 0.4986
O ×2 at 0.2438 0.7046 0.1721
O ×2 at 0.0834 0.0249 0.0744
O ×2 at 0.0661 0.6489 0.5121
O ×2 at 0.9139 0.4703 0.1676
O ×2 at 0.8349 0.7667 0.0628
O ×2 at 0.4365 0.4162 0.4153
O ×2 at 0.1078 0.0873 0.7465
O ×2 at 0.4626 0.3952 0.9399
O ×2 at 0.4434 0.9541 0.1822
O ×2 at 0.7544 0.2545 0.3285
O ×2 at 0.2513 0.1865 0.4000
O ×2 at 0.9974 0.9439 0.3938
O ×2 at 0.7263 0.2115 0.1422
O ×2 at 0.3186 0.4087 0.2700
O ×2 at 0.0856 0.1409 0.2505
O ×2 at 0.6196 0.5676 0.2803
O ×2 at 0.7004 0.7836 0.3972
Volume 151.9 Å³ per formula unit, formation energy -29.15 eV per formula unit

### Co2FeC6N6
Space group F-43m (No. 216), 60 atoms in the conventional cell
Cell: a = 9.839 Å
Fe ×4 at 0.0000 0.5000 0.5000
Co ×4 at 0.2500 0.7500 0.7500
Co ×4 at 0.0000 0.5000 0.0000
C ×24 at 0.0000 0.0000 0.8085
N ×24 at 0.0000 0.6902 0.0000
Volume 238.1 Å³ per formula unit, formation energy 8.27 eV per formula unit

### LiSr2Ga
Space group Fm-3m (No. 225), 16 atoms in the conventional cell
Cell: a = 7.935 Å
Sr ×8 at 0.7500 0.2500 0.2500
Li ×4 at 0.5000 0.0000 0.0000
Ga ×4 at 0.5000 0.0000 0.5000
Volume 124.9 Å³ per formula unit, formation energy -0.80 eV per formula unit
Same arrangement of atoms: Sc2PdGa, LiHo2In, MgEu2Cd, La2HgTl